Crystal structures of CrFe2Te4 (computed, machine-learned potential, ±1.1 kcal/mol)

A) P2/m, 154.8 Å³ per formula unit, energy above the lowest 0.0 kcal/mol; a = 5.506 Å, b = 4.061 Å, c = 6.924 Å, β = 90.0 °
   Cr (0.000, 0.000, 0.000): 6 Te at 2.69–2.71 Å
   Fe (0.000, 0.500, 0.500): 6 Te at 2.70–2.74 Å, 2 Fe at 2.75 Å
   Fe (0.500, 0.500, 0.500): 6 Te at 2.70 Å, 2 Fe at 2.75 Å
   Te (0.751, 0.000, 0.666): 1 Cr at 2.69 Å, 4 Fe at 2.70 Å
   Te (0.743, 0.500, 0.161): 2 Fe at 2.70–2.74 Å, 2 Cr at 2.71 Å

B) P2/m, 165.9 Å³ per formula unit, energy above the lowest 17.7 kcal/mol; a = 6.721 Å, b = 3.856 Å, c = 6.744 Å, β = 108.3 °
   Cr (0.000, 0.000, 0.500): 6 Te at 2.74 Å
   Fe (0.000, 0.500, 0.000): 6 Te at 2.65 Å
   Fe (0.500, 0.000, 0.000): 6 Te at 2.72–2.77 Å
   Te (0.767, 0.000, 0.768): 3 Fe at 2.66–2.72 Å, 1 Cr at 2.74 Å
   Te (0.759, 0.500, 0.244): 3 Fe at 2.65–2.77 Å, 2 Cr at 2.75 Å